Crystal structures (computed, from a machine-learned potential, ±0.7 kcal/mol per atom)

Li3Bi2P3O12
Space group C2/c (No. 15), 160 atoms in the conventional cell
Cell: a = 17.921 Å, b = 7.538 Å, c = 17.525 Å, β = 119.93 °
Li ×8 at 0.3572 0.8463 0.3535; neighbours 4 O at 1.85–2.05 Å
Li ×8 at 0.8292 0.9263 0.9579; neighbours 4 O at 1.89–2.06 Å
Li ×4 at 0.0000 0.5363 0.2500; neighbours 2 O at 2.01 Å
Li ×4 at 0.7500 0.7500 0.5000; neighbours 4 O at 2.03–2.25 Å
Bi ×8 at 0.5420 0.7500 0.5255; neighbours 6 O at 2.17–2.58 Å
Bi ×8 at 0.1617 0.0893 0.8363; neighbours 6 O at 2.16–2.77 Å
P ×8 at 0.9991 0.0664 0.3569; neighbours 4 O at 1.51–1.58 Å
P ×8 at 0.7094 0.7714 0.6814; neighbours 4 O at 1.52–1.57 Å
P ×8 at 0.8494 0.5461 0.0349; neighbours 4 O at 1.53–1.56 Å
O ×8 at 0.2435 0.7914 0.2752; neighbours 1 P at 1.52 Å, 1 Li at 1.85 Å, 1 Bi at 2.38 Å
O ×8 at 0.1637 0.8838 0.1146; neighbours 1 P at 1.57 Å, 1 Li at 1.96 Å, 1 Bi at 2.19 Å
O ×8 at 0.0699 0.8958 0.8354; neighbours 1 P at 1.52 Å, 1 Bi at 2.19 Å
O ×8 at 0.9542 0.9991 0.5440; neighbours 1 P at 1.58 Å, 1 Li at 2.06 Å, 2 Bi at 2.26–2.58 Å
O ×8 at 0.3534 0.8268 0.4682; neighbours 1 P at 1.54 Å, 2 Li at 1.94–2.05 Å
O ×8 at 0.0593 0.0892 0.6969; neighbours 1 P at 1.54 Å, 1 Bi at 2.21 Å
O ×8 at 0.9510 0.2316 0.3569; neighbours 1 P at 1.51 Å, 1 Li at 1.86 Å, 1 Bi at 2.57 Å
O ×8 at 0.6372 0.9082 0.6545; neighbours 1 P at 1.53 Å, 1 Li at 1.86 Å, 1 Bi at 2.37 Å
O ×8 at 0.2538 0.0188 0.0092; neighbours 1 P at 1.55 Å, 2 Li at 1.89–2.03 Å, 1 Bi at 2.68 Å
O ×8 at 0.7167 0.3383 0.8312; neighbours 1 P at 1.53 Å, 1 Bi at 2.16 Å
O ×8 at 0.9052 0.6096 0.1298; neighbours 1 P at 1.53 Å, 1 Li at 2.01 Å, 1 Bi at 2.77 Å
O ×8 at 0.1234 0.3567 0.4776; neighbours 1 P at 1.56 Å, 1 Bi at 2.17 Å, 1 Li at 2.25 Å
Volume 256.5 Å³ per formula unit, formation energy -1036 kcal/mol

Li3FeTi3P6O24
Space group P1 (No. 1), 74 atoms in the conventional cell
Cell: a = 8.469 Å, b = 8.476 Å, c = 14.779 Å, α = 90.17 °, β = 106.49 °, γ = 119.52 °
Li: neighbours 4 to 6 O at 1.88–2.44 Å
Ti: neighbours 6 O at 1.84–2.03 Å
Fe: neighbours 6 O at 1.90–2.08 Å
P: neighbours 4 O at 1.49–1.55 Å
O: neighbours 1 P at 1.49–1.55 Å, 0 to 1 Ti at 1.84–2.03 Å, 0 to 2 Li at 1.88–2.44 Å, 0 to 1 Fe at 1.90–2.08 Å
Volume 436.1 Å³ per formula unit, formation energy -2311 kcal/mol

HfNF4
Space group P-1 (No. 2), 24 atoms in the conventional cell
Cell: a = 6.311 Å, b = 7.684 Å, c = 8.556 Å, α = 103.36 °, β = 107.36 °, γ = 108.83 °
Hf ×2 at 0.7714 0.2148 0.1131; neighbours 7 F at 1.87–2.19 Å
Hf ×2 at 0.7656 0.7167 0.1429; neighbours 7 F at 1.87–2.14 Å
N ×2 at 0.4121 0.4617 0.4418; neighbours 1 N at 1.10 Å
N ×2 at 0.4131 0.9664 0.4416; neighbours 1 N at 1.10 Å
F ×2 at 0.8984 0.0218 0.1997; neighbours 2 Hf at 2.08–2.10 Å
F ×2 at 0.0157 0.2237 0.9961; neighbours 2 Hf at 2.07–2.09 Å
F ×2 at 0.9167 0.5124 0.1393; neighbours 2 Hf at 2.08–2.10 Å
F ×2 at 0.4584 0.7693 0.1162; neighbours 2 Hf at 2.06–2.12 Å
F ×2 at 0.4223 0.0776 0.0948; neighbours 2 Hf at 2.05–2.19 Å
F ×2 at 0.4921 0.4533 0.1234; neighbours 2 Hf at 2.13 Å
F ×2 at 0.8421 0.3314 0.3510; neighbours 1 Hf at 1.87 Å
F ×2 at 0.8735 0.7833 0.3862; neighbours 1 Hf at 1.87 Å
Volume 87.3 Å³ per formula unit, formation energy -452 kcal/mol